## Relaxed crystal structure (calculated, ±0.05 eV/atom)

TiNbC2
Space group R-3m (No. 166), 12 atoms in the conventional cell
Cell: a = 3.108 Å, c = 15.193 Å
Ti ×3 at 0.3333 0.6667 0.1667; neighbours 6 C at 2.18 Å, 6 Nb at 3.10 Å, 6 Ti at 3.11 Å
Nb ×3 at 0.6667 0.3333 0.3333; neighbours 6 C at 2.21 Å, 6 Ti at 3.10 Å, 6 Nb at 3.11 Å
C ×6 at 0.6667 0.3333 0.0852; neighbours 3 Ti at 2.18 Å, 3 Nb at 2.21 Å
Volume 42.4 Å³ per formula unit, formation energy -0.821 eV/atom
Same arrangement of atoms: YbGdTe2, SrEuTe2


## Relaxed crystal structures (±5 kJ/mol per atom)

### Ca4Mn3TiO11
Space group P1 (No. 1), 76 atoms in the conventional cell
Cell: a = 5.344 Å, b = 10.620 Å, c = 15.498 Å, α = 89.65 °, β = 89.54 °, γ = 89.24 °
Ca: neighbours 7 to 12 O at 2.23–3.15 Å
Ti: neighbours 4 to 6 O at 1.76–2.21 Å
Mn: neighbours 4 to 6 O at 1.79–2.51 Å
O: neighbours 0 to 2 Mn at 1.79–2.51 Å, 2 to 4 Ca at 2.23–3.15 Å, 0 to 2 Ti at 1.76–2.21 Å
Volume 219.9 Å³ per formula unit, formation energy −5081 kJ/mol

### Mg6YNbO8
Space group P4/mmm (No. 123), 16 atoms in the conventional cell
Cell: a = 4.404 Å, c = 8.886 Å
Y ×1 at 0.5000 0.5000 0.0000; neighbours 6 O at 2.19–2.20 Å
Mg ×1 at 0.0000 0.0000 0.0000; neighbours 6 O at 2.20–2.22 Å
Mg ×1 at 0.0000 0.0000 0.5000; neighbours 6 O at 2.20–2.22 Å
Mg ×4 at 0.0000 0.5000 0.7347; neighbours 6 O at 2.09–2.36 Å
Nb ×1 at 0.5000 0.5000 0.5000; neighbours 6 O at 2.20–2.26 Å
O ×2 at 0.5000 0.5000 0.7541; neighbours 1 Y at 2.19 Å, 4 Mg at 2.21 Å, 1 Nb at 2.26 Å
O ×2 at 0.0000 0.0000 0.7501; neighbours 6 Mg at 2.21–2.22 Å
O ×2 at 0.0000 0.5000 0.0000; neighbours 2 Y at 2.20 Å, 4 Mg at 2.20–2.36 Å
O ×2 at 0.0000 0.5000 0.5000; neighbours 4 Mg at 2.09–2.20 Å, 2 Nb at 2.20 Å
Volume 172.3 Å³ per formula unit, formation energy −4069 kJ/mol
Same arrangement of atoms: KMg6YO8, Mg6CdYO8, Mg6CuCrO8, NaMg6CeO8

### Li9V6P16O58
Space group P1 (No. 1), 89 atoms in the conventional cell
Cell: a = 9.537 Å, b = 9.565 Å, c = 14.141 Å, α = 88.66 °, β = 86.25 °, γ = 60.36 °
Li: neighbours 3 to 5 O at 1.83–2.24 Å
V: neighbours 6 O at 1.74–2.02 Å
P: neighbours 4 O at 1.45–1.63 Å
O: neighbours 1 to 2 P at 1.45–1.63 Å, 0 to 2 Li at 1.83–2.24 Å, 0 to 1 V at 1.74–2.02 Å
Volume 1118.7 Å³ per formula unit, formation energy −21006 kJ/mol

### AlHO2
Space group Pnma (No. 62), 16 atoms in the conventional cell
Cell: a = 12.289 Å, b = 2.850 Å, c = 3.664 Å
Al ×4 at 0.5674 0.2500 0.2505; neighbours 6 O at 1.86–1.94 Å
H ×4 at 0.2213 0.7500 0.0667; neighbours 1 O at 0.96 Å
O ×4 at 0.9604 0.7500 0.2509; neighbours 4 Al at 1.86–1.94 Å
O ×4 at 0.1676 0.7500 0.2586; neighbours 1 H at 0.96 Å, 2 Al at 1.88 Å
Volume 32.1 Å³ per formula unit, formation energy −1008 kJ/mol